## Bond lengths by coordination number (calculated)

Sm(III)–Cl: neighbours 6; average length, median 2.66 Å; average length, middle 80% 2.65–2.68 Å; crystals 17; example K2NaSmCl6. Sm(III)–Cl: neighbours 7; average length, median 2.76 Å; average length, middle 80% 2.76–2.78 Å; crystals 5; example CsSm2Cl7.